Crystal structures (calculated, machine-learned potential, ±1.2 kcal/mol per atom)

Al2O3
Space group P1 (No. 1), 100 atoms in the conventional cell
Cell: a = 9.667 Å, b = 10.327 Å, c = 10.652 Å, α = 88.34 °, β = 89.99 °, γ = 89.73 °
Al: neighbours 4 to 6 O at 1.68–2.28 Å
O: neighbours 2 to 4 Al at 1.68–2.28 Å
Volume 53.1 Å³ per formula unit, formation energy -378 kcal/mol

Mg2ScCr3S8
Space group R-3m (No. 166), 42 atoms in the conventional cell
Cell: a = 7.233 Å, c = 17.788 Å
Mg ×6 at 0.6667 0.3333 0.2086; neighbours 4 S at 2.40–2.45 Å
Sc ×3 at 0.3333 0.6667 0.1667; neighbours 6 S at 2.54 Å
Cr ×9 at 0.5000 0.0000 0.0000; neighbours 6 S at 2.42–2.44 Å
S ×6 at 0.6667 0.3333 0.0709; neighbours 3 Cr at 2.44 Å, 1 Mg at 2.45 Å
S ×18 at 0.1781 0.3562 0.0749; neighbours 1 Mg at 2.40 Å, 2 Cr at 2.42 Å, 1 Sc at 2.54 Å
Volume 268.7 Å³ per formula unit, formation energy -446 kcal/mol

CeBiW2O9
Space group C2/c (No. 15), 104 atoms in the conventional cell
Cell: a = 10.188 Å, b = 9.881 Å, c = 13.645 Å, β = 102.76 °
Ce ×8 at 0.3515 0.5201 0.3821; neighbours 10 O at 2.38–3.24 Å
Bi ×8 at 0.9388 0.4091 0.3598; neighbours 8 O at 2.19–2.87 Å
W ×8 at 0.7066 0.7031 0.3824; neighbours 6 O at 1.76–2.31 Å
W ×8 at 0.0766 0.7638 0.3646; neighbours 6 O at 1.80–2.17 Å
O ×8 at 0.8659 0.7792 0.3702; neighbours 2 W at 1.83–2.17 Å, 1 Ce at 2.39 Å
O ×4 at 0.0000 0.6400 0.2500; neighbours 2 W at 2.00 Å, 2 Bi at 2.87 Å
O ×8 at 0.7507 0.2579 0.3555; neighbours 1 W at 1.80 Å, 1 Bi at 2.42 Å, 1 Ce at 2.56 Å
O ×8 at 0.1350 0.3813 0.3047; neighbours 1 W at 2.10 Å, 2 Bi at 2.22–2.30 Å, 1 Ce at 2.61 Å
O ×8 at 0.7083 0.5700 0.2973; neighbours 1 W at 1.76 Å, 1 Ce at 2.44 Å, 1 Bi at 2.81 Å
O ×4 at 0.0000 0.8873 0.2500; neighbours 2 W at 2.00 Å, 2 Ce at 2.91 Å
O ×8 at 0.0188 0.2031 0.3840; neighbours 1 W at 1.92 Å, 1 Bi at 2.19 Å, 1 Ce at 2.48 Å
O ×8 at 0.7699 0.6220 0.5027; neighbours 2 W at 1.81–2.31 Å, 1 Ce at 2.61 Å
O ×8 at 0.0772 0.9107 0.4471; neighbours 1 W at 1.84 Å, 2 Ce at 2.38–2.52 Å
O ×8 at 0.0799 0.6211 0.4468; neighbours 1 W at 1.80 Å, 2 Bi at 2.67–2.70 Å, 1 Ce at 3.24 Å
Volume 167.5 Å³ per formula unit, formation energy -731 kcal/mol

Pd3Cd
Space group P6_3/mmc (No. 194), 8 atoms in the conventional cell
Cell: a = 5.584 Å, c = 4.571 Å
Cd ×2 at 0.6667 0.3333 0.2500; neighbours 12 Pd at 2.79 Å
Pd ×6 at 0.3306 0.1653 0.7500; neighbours 8 Pd at 2.77–2.82 Å, 4 Cd at 2.79 Å
Volume 61.7 Å³ per formula unit, formation energy -28 kcal/mol

Li2Cu5Si4O14
Space group P-1 (No. 2), 25 atoms in the conventional cell
Cell: a = 5.417 Å, b = 7.374 Å, c = 7.731 Å, α = 114.70 °, β = 90.51 °, γ = 105.90 °
Li ×2 at 0.7658 0.8915 0.5495; neighbours 5 O at 1.94–2.19 Å
Cu ×2 at 0.0819 0.3858 0.8161; neighbours 4 O at 1.88–1.98 Å
Cu ×2 at 0.3391 0.4210 0.2889; neighbours 5 O at 1.92–2.36 Å
Cu ×1 at 0.0000 0.0000 0.0000; neighbours 4 O at 1.91–1.95 Å
Si ×2 at 0.7991 0.2149 0.4013; neighbours 4 O at 1.60–1.66 Å
Si ×2 at 0.4986 0.2264 0.8594; neighbours 4 O at 1.61–1.64 Å
O ×2 at 0.1073 0.8234 0.4213; neighbours 1 Si at 1.62 Å, 1 Cu at 1.88 Å, 2 Li at 1.94–2.19 Å
O ×2 at 0.6977 0.7726 0.9830; neighbours 1 Si at 1.62 Å, 2 Cu at 1.95 Å
O ×2 at 0.4113 0.3356 0.7326; neighbours 1 Si at 1.64 Å, 2 Cu at 1.98–2.00 Å, 1 Li at 2.12 Å
O ×2 at 0.9684 0.8148 0.7334; neighbours 1 Si at 1.64 Å, 2 Cu at 1.91–2.00 Å, 1 Li at 2.13 Å
O ×2 at 0.4671 0.9815 0.7180; neighbours 2 Si at 1.63–1.66 Å, 1 Li at 2.16 Å
O ×2 at 0.2915 0.5820 0.5488; neighbours 1 Si at 1.60 Å, 2 Cu at 1.92–2.36 Å
O ×2 at 0.7937 0.3482 0.9622; neighbours 1 Si at 1.61 Å, 2 Cu at 1.92–1.96 Å
Volume 267.1 Å³ per formula unit, formation energy -1239 kcal/mol

TbRhIn
Space group P-62m (No. 189), 9 atoms in the conventional cell
Cell: a = 7.411 Å, c = 3.909 Å
Tb ×3 at 0.0000 0.5912 0.5000; neighbours 5 Rh at 2.98–3.03 Å, 6 In at 3.17–3.29 Å, 6 Tb at 3.89–3.91 Å
In ×3 at 0.7453 0.7453 0.0000; neighbours 4 Rh at 2.72–2.81 Å, 6 Tb at 3.17–3.29 Å, 2 In at 3.27 Å
Rh ×2 at 0.3333 0.6667 0.0000; neighbours 3 In at 2.81 Å, 6 Tb at 2.98 Å
Rh ×1 at 0.0000 0.0000 0.5000; neighbours 6 In at 2.72 Å, 3 Tb at 3.03 Å
Volume 62.0 Å³ per formula unit, formation energy -57 kcal/mol


Crystal structures (±0.05 eV/atom)

KPb3
Space group Pm-3m (No. 221), 4 atoms in the conventional cell
Cell: a = 4.954 Å
K ×1 at 0.0000 0.0000 0.0000; neighbours 12 Pb at 3.50 Å, 6 K at 4.95 Å
Pb ×3 at 0.0000 0.5000 0.5000; neighbours 8 Pb at 3.50 Å, 4 K at 3.50 Å
Volume 121.6 Å³ per formula unit, formation energy -0.110 eV/atom

Yb2ZnPb
Space group Fm-3m (No. 225), 16 atoms in the conventional cell
Cell: a = 7.517 Å
Yb ×8 at 0.7500 0.2500 0.7500; neighbours 4 Pb at 3.26 Å, 4 Zn at 3.26 Å, 6 Yb at 3.76 Å
Zn ×4 at 0.5000 0.0000 0.5000; neighbours 8 Yb at 3.26 Å
Pb ×4 at 0.5000 0.0000 0.0000; neighbours 8 Yb at 3.26 Å
Volume 106.2 Å³ per formula unit, formation energy -0.498 eV/atom

Sn2GeTe3
Space group Cm (No. 8), 12 atoms in the conventional cell
Cell: a = 7.694 Å, b = 4.333 Å, c = 10.670 Å, β = 90.88 °
Sn ×2 at 0.8218 0.5000 0.1761; neighbours 6 Te at 3.02–3.26 Å
Sn ×2 at 0.6556 0.0000 0.8287; neighbours 6 Te at 3.02–3.27 Å
Ge ×2 at 0.9789 0.0000 0.5025; neighbours 3 Te at 2.83–2.88 Å
Te ×2 at 0.8466 0.5000 0.6507; neighbours 2 Ge at 2.88 Å, 3 Sn at 3.02–3.25 Å
Te ×2 at 0.6792 0.0000 0.3446; neighbours 1 Ge at 2.83 Å, 3 Sn at 3.03–3.26 Å
Te ×2 at 0.5136 0.5000 0.9975; neighbours 6 Sn at 3.02–3.27 Å
Volume 177.8 Å³ per formula unit, formation energy -0.209 eV/atom